Crystal structures (calculated, machine-learned potential, ±0.05 eV per atom)

### LiVF3
Space group P2_13 (No. 198), 20 atoms in the conventional cell
Cell: a = 5.996 Å
Li ×4; neighbours 6 F at 1.91–2.21 Å
V ×4; neighbours 6 F at 2.07 Å
F ×12; neighbours 2 Li at 1.91–2.21 Å, 2 V at 2.07 Å
Volume 53.9 Å³ per formula unit, formation energy −15.02 eV per formula unit
Same arrangement of atoms: LiSbO3, LiMnF3, LiFeF3

### Mg3ZnH24C8O24
Space group P-1 (No. 2), 60 atoms in the conventional cell
Cell: a = 6.989 Å, b = 8.563 Å, c = 9.389 Å, α = 81.66 °, β = 89.82 °, γ = 89.97 °
Mg ×1; neighbours 6 O at 2.04–2.13 Å
Mg ×1; neighbours 6 O at 2.05–2.09 Å
Mg ×1; neighbours 6 O at 2.04–2.08 Å
Zn ×1; neighbours 6 O at 2.07–2.15 Å
H ×2; neighbours 1 C at 1.09 Å
H ×2; neighbours 1 C at 1.09 Å
H ×2; neighbours 1 O at 0.98 Å
H ×2; neighbours 1 O at 0.98 Å
H ×2; neighbours 1 O at 0.98 Å
H ×2; neighbours 1 O at 0.98 Å
H ×2; neighbours 1 O at 0.98 Å
H ×2; neighbours 1 O at 0.98 Å
H ×2; neighbours 1 C at 1.10 Å
H ×2; neighbours 1 C at 1.10 Å
H ×2; neighbours 1 O at 0.97 Å
H ×2; neighbours 1 O at 0.97 Å
C ×2; neighbours 1 H at 1.09 Å, 2 O at 1.25 Å
C ×2; neighbours 1 H at 1.09 Å, 2 O at 1.25 Å
C ×2; neighbours 1 H at 1.10 Å, 2 O at 1.26 Å
C ×2; neighbours 1 H at 1.10 Å, 2 O at 1.26 Å
O ×2; neighbours 1 C at 1.26 Å, 1 Mg at 2.04 Å
O ×2; neighbours 1 C at 1.26 Å, 1 Mg at 2.05 Å
O ×2; neighbours 1 C at 1.25 Å, 1 Mg at 2.06 Å
O ×2; neighbours 1 C at 1.25 Å, 1 Mg at 2.07 Å
O ×2; neighbours 2 H at 0.98 Å, 1 Zn at 2.09 Å
O ×2; neighbours 2 H at 0.98 Å, 1 Mg at 2.07 Å
O ×2; neighbours 1 C at 1.26 Å, 1 Zn at 2.15 Å
O ×2; neighbours 1 C at 1.26 Å, 1 Mg at 2.13 Å
O ×2; neighbours 2 H at 0.97 Å, 1 Zn at 2.07 Å
O ×2; neighbours 2 H at 0.97 Å, 1 Mg at 2.04 Å
O ×2; neighbours 1 C at 1.26 Å, 1 Mg at 2.09 Å
O ×2; neighbours 1 C at 1.26 Å, 1 Mg at 2.08 Å
Volume 556.0 Å³ per formula unit, formation energy −79.15 eV per formula unit

### Er4Ni10Ga21
Space group C2/m (No. 12), 70 atoms in the conventional cell
Cell: a = 20.628 Å, b = 4.041 Å, c = 15.272 Å, β = 124.77 °
Er ×4; neighbours 11 Ga at 2.85–3.41 Å, 7 Ni at 3.05–3.61 Å, 2 Er at 4.04 Å
Er ×4; neighbours 11 Ga at 2.84–3.40 Å, 7 Ni at 2.97–3.65 Å, 2 Er at 4.04 Å
Ga ×4; neighbours 4 Ni at 2.36–2.44 Å, 5 Ga at 2.73–2.84 Å, 1 Er at 2.95 Å
Ga ×4; neighbours 3 Ni at 2.45–2.58 Å, 5 Ga at 2.63–2.95 Å, 2 Er at 2.85 Å
Ga ×4; neighbours 3 Ni at 2.44–2.49 Å, 4 Ga at 2.66–2.89 Å, 3 Er at 2.91–3.02 Å
Ga ×4; neighbours 4 Ni at 2.50–2.72 Å, 6 Ga at 2.63–2.87 Å, 1 Er at 3.04 Å
Ga ×4; neighbours 4 Ni at 2.49–2.54 Å, 5 Ga at 2.74–2.89 Å, 3 Er at 2.98–3.14 Å
Ga ×4; neighbours 5 Ni at 2.51–2.56 Å, 6 Ga at 2.80–2.97 Å, 2 Er at 3.14–3.17 Å
Ga ×4; neighbours 3 Ni at 2.43–2.57 Å, 5 Ga at 2.58–2.97 Å, 2 Er at 2.84 Å
Ga ×4; neighbours 3 Ni at 2.34–2.51 Å, 4 Ga at 2.89–3.05 Å, 2 Er at 3.40 Å
Ga ×2; neighbours 4 Ni at 2.45 Å, 8 Ga at 2.58–2.89 Å
Ga ×4; neighbours 3 Ni at 2.47–2.49 Å, 6 Ga at 2.66–3.05 Å, 3 Er at 2.95–3.04 Å
Ga ×4; neighbours 4 Ni at 2.48–2.60 Å, 5 Ga at 2.80–2.91 Å, 3 Er at 2.96–3.11 Å
Ni ×4; neighbours 9 Ga at 2.45–2.58 Å, 1 Ni at 2.79 Å, 2 Er at 3.59 Å
Ni ×4; neighbours 7 Ga at 2.44–2.54 Å, 1 Ni at 2.72 Å, 3 Er at 3.05–3.61 Å
Ni ×4; neighbours 7 Ga at 2.34–2.54 Å, 4 Er at 3.07–3.56 Å
Ni ×4; neighbours 8 Ga at 2.43–2.72 Å, 3 Er at 3.12–3.65 Å
Ni ×4; neighbours 7 Ga at 2.36–2.56 Å, 1 Ni at 2.72 Å, 2 Er at 2.97 Å
Volume 522.8 Å³ per formula unit, formation energy −20.45 eV per formula unit

### CdTiO3
Space group R-3 (No. 148), 30 atoms in the conventional cell
Cell: a = 5.225 Å, c = 14.767 Å
Ti ×6; neighbours 6 O at 1.88–2.07 Å
Cd ×6; neighbours 6 O at 2.20–2.40 Å
O ×18; neighbours 2 Ti at 1.88–2.07 Å, 2 Cd at 2.20–2.40 Å
Volume 58.2 Å³ per formula unit, formation energy −12.77 eV per formula unit
Same arrangement of atoms: CoSnO3, ZnTiO3, KCaCl3, CoTiO3

### Mg14MnBi
Space group Amm2 (No. 38), 32 atoms in the conventional cell
Cell: a = 10.348 Å, b = 6.351 Å, c = 10.983 Å
Mg ×2; neighbours 12 Mg at 3.16–3.19 Å
Mg ×2; neighbours 12 Mg at 3.15–3.20 Å
Mg ×4; neighbours 8 Mg at 3.14–3.20 Å, 2 Mn at 3.15–3.19 Å, 2 Bi at 3.15–3.19 Å
Mg ×4; neighbours 12 Mg at 3.13–3.21 Å
Mg ×8; neighbours 10 Mg at 3.10–3.25 Å, 1 Mn at 3.15 Å, 1 Bi at 3.19 Å
Mg ×4; neighbours 1 Mn at 3.11 Å, 11 Mg at 3.14–3.21 Å
Mg ×4; neighbours 11 Mg at 3.13–3.22 Å, 1 Bi at 3.22 Å
Mn ×2; neighbours 10 Mg at 3.11–3.19 Å, 2 Bi at 3.18 Å
Bi ×2; neighbours 10 Mg at 3.15–3.22 Å, 2 Mn at 3.18 Å
Volume 360.9 Å³ per formula unit, formation energy 0.15 eV per formula unit

### Mg15Bi
Space group P-6m2 (No. 187), 16 atoms in the conventional cell
Cell: a = 6.394 Å, c = 10.419 Å
Mg ×1; neighbours 12 Mg at 3.18–3.20 Å
Mg ×3; neighbours 10 Mg at 3.17–3.22 Å, 2 Bi at 3.20 Å
Mg ×3; neighbours 12 Mg at 3.16–3.20 Å
Mg ×6; neighbours 11 Mg at 3.15–3.24 Å, 1 Bi at 3.24 Å
Mg ×2; neighbours 12 Mg at 3.18 Å
Bi ×1; neighbours 12 Mg at 3.20–3.24 Å
Volume 368.9 Å³ per formula unit, formation energy −0.34 eV per formula unit
Same arrangement of atoms: Mg15Hf, Mg15Zn, Mg15Si

### BaEuYWO6
Space group F-43m (No. 216), 40 atoms in the conventional cell
Cell: a = 8.308 Å
Ba ×4; neighbours 12 O at 2.94 Å
Eu ×4; neighbours 12 O at 2.94 Å
Y ×4; neighbours 6 O at 2.20 Å
W ×4; neighbours 6 O at 1.96 Å
O ×24; neighbours 1 W at 1.96 Å, 1 Y at 2.20 Å, 2 Eu at 2.94 Å, 2 Ba at 2.94 Å
Volume 143.4 Å³ per formula unit, formation energy −31.14 eV per formula unit
Same arrangement of atoms: SrNdCrZrO6, SrCaDySbO6, SrEuDyNbO6, KLaDySbO6

### Mn3TeO8
Space group C2/m (No. 12), 24 atoms in the conventional cell
Cell: a = 10.364 Å, b = 5.748 Å, c = 5.756 Å, β = 121.06 °
Mn ×4; neighbours 6 O at 1.90–2.23 Å
Mn ×2; neighbours 6 O at 1.91 Å
Te ×2; neighbours 6 O at 1.93–1.95 Å
O ×4; neighbours 3 Mn at 1.90 Å
O ×8; neighbours 2 Mn at 1.92–2.23 Å, 1 Te at 1.93 Å
O ×4; neighbours 1 Te at 1.95 Å, 2 Mn at 1.99 Å
Volume 146.8 Å³ per formula unit, formation energy −18.55 eV per formula unit